Relaxed crystal structures (computed, ±5 kJ/mol per atom)

### LiCoEu2O4
Space group Pm (No. 6), 8 atoms in the conventional cell
Cell: a = 3.378 Å, b = 4.444 Å, c = 6.755 Å, β = 90.50 °
Li ×1; neighbours 4 O at 1.99–2.24 Å
Eu ×1; neighbours 6 O at 2.27–2.41 Å
Eu ×1; neighbours 6 O at 2.24–2.44 Å
Co ×1; neighbours 5 O at 2.11–2.29 Å
O ×1; neighbours 2 Li at 1.99–2.15 Å, 2 Eu at 2.24 Å, 1 Co at 2.29 Å
O ×1; neighbours 2 Co at 2.23 Å, 4 Eu at 2.34–2.41 Å
O ×1; neighbours 2 Co at 2.11–2.15 Å, 2 Eu at 2.27 Å
O ×1; neighbours 2 Li at 2.24 Å, 4 Eu at 2.38–2.44 Å
Volume 101.4 Å³ per formula unit, formation energy -1879 kJ/mol

### Na2MnO2
Space group P2_1/c (No. 14), 40 atoms in the conventional cell
Cell: a = 8.317 Å, b = 5.534 Å, c = 14.706 Å, β = 123.36 °
Na ×4; neighbours 4 O at 2.26–2.80 Å
Na ×4; neighbours 4 O at 2.25–2.50 Å
Na ×4; neighbours 5 O at 2.27–2.80 Å
Na ×4; neighbours 3 O at 2.23–2.26 Å
Mn ×4; neighbours 4 O at 1.98–2.19 Å
Mn ×4; neighbours 4 O at 2.02–2.09 Å
O ×4; neighbours 2 Mn at 2.02–2.09 Å, 4 Na at 2.25–2.54 Å
O ×4; neighbours 1 Mn at 1.98 Å, 5 Na at 2.23–2.42 Å
O ×4; neighbours 3 Mn at 2.05–2.19 Å, 3 Na at 2.27–2.80 Å
O ×4; neighbours 2 Mn at 2.02–2.08 Å, 4 Na at 2.26–2.49 Å
Volume 70.7 Å³ per formula unit, formation energy -816 kJ/mol

### Y15Ni28P21
Space group P6_3/m (No. 176), 128 atoms in the conventional cell
Cell: a = 23.914 Å, c = 3.795 Å
Y ×6; neighbours 7 P at 2.90–3.64 Å, 8 Ni at 2.93–3.09 Å, 6 Y at 3.79–3.91 Å
Y ×6; neighbours 7 P at 2.91–3.63 Å, 8 Ni at 2.93–3.05 Å, 6 Y at 3.79–3.90 Å
Y ×6; neighbours 7 P at 2.90–3.62 Å, 8 Ni at 2.93–3.05 Å, 6 Y at 3.79–3.91 Å
Y ×6; neighbours 6 P at 2.93 Å, 6 Ni at 2.93 Å, 8 Y at 3.79–3.90 Å
Y ×6; neighbours 8 P at 2.89–3.68 Å, 10 Ni at 2.95–3.29 Å, 4 Y at 3.79–3.89 Å
Ni ×6; neighbours 4 P at 2.29–2.33 Å, 4 Ni at 2.71 Å, 4 Y at 3.01–3.05 Å
Ni ×6; neighbours 3 P at 2.20–2.24 Å, 6 Y at 2.93 Å
Ni ×6; neighbours 4 P at 2.29–2.32 Å, 4 Ni at 2.70 Å, 4 Y at 3.01–3.05 Å
Ni ×2; neighbours 3 P at 2.23 Å, 6 Y at 2.93 Å
Ni ×6; neighbours 3 P at 2.19–2.44 Å, 7 Ni at 2.49–2.77 Å, 1 Y at 3.29 Å
Ni ×6; neighbours 4 P at 2.30–2.32 Å, 4 Ni at 2.71 Å, 4 Y at 3.02–3.07 Å
Ni ×6; neighbours 4 P at 2.24–2.34 Å, 5 Ni at 2.49–2.77 Å, 3 Y at 2.99–3.04 Å
Ni ×6; neighbours 3 P at 2.20–2.24 Å, 6 Y at 2.93 Å
Ni ×6; neighbours 4 P at 2.30–2.32 Å, 4 Ni at 2.66–2.72 Å, 4 Y at 3.00–3.09 Å
Ni ×6; neighbours 3 P at 2.20–2.23 Å, 6 Y at 2.93–2.95 Å
P ×6; neighbours 7 Ni at 2.19–2.44 Å, 3 Y at 2.89–3.68 Å
P ×6; neighbours 5 Ni at 2.20–2.31 Å, 5 Y at 2.90–3.64 Å
P ×6; neighbours 3 Ni at 2.23 Å, 6 Y at 2.93–2.95 Å
P ×6; neighbours 5 Ni at 2.20–2.32 Å, 5 Y at 2.91–3.63 Å
P ×6; neighbours 5 Ni at 2.20–2.32 Å, 5 Y at 2.90–3.62 Å
P ×6; neighbours 3 Ni at 2.23 Å, 6 Y at 2.93–2.95 Å
P ×6; neighbours 5 Ni at 2.20–2.33 Å, 5 Y at 2.90–3.64 Å
Volume 939.7 Å³ per formula unit, formation energy -7122 kJ/mol

### Li9Mn21O40
Space group C2 (No. 5), 140 atoms in the conventional cell
Cell: a = 8.069 Å, b = 8.079 Å, c = 21.862 Å, β = 100.20 °
Li ×4; neighbours 4 O at 1.96–2.15 Å
Li ×4; neighbours 4 O at 1.90–2.00 Å
Li ×4; neighbours 4 O at 1.96–1.97 Å
Li ×4; neighbours 4 O at 1.96–2.02 Å
Li ×2; neighbours 4 O at 1.89 Å
Mn ×4; neighbours 6 O at 1.88–2.20 Å, 1 Mn at 2.81 Å
Mn ×4; neighbours 6 O at 1.87–1.97 Å, 1 Mn at 2.82 Å
Mn ×4; neighbours 6 O at 1.88–2.19 Å, 1 Mn at 2.81 Å
Mn ×4; neighbours 6 O at 1.90–2.23 Å, 1 Mn at 2.82 Å
Mn ×2; neighbours 4 O at 1.97 Å
Mn ×4; neighbours 6 O at 1.89–1.95 Å
Mn ×4; neighbours 6 O at 1.88–1.94 Å, 1 Mn at 2.80 Å
Mn ×4; neighbours 6 O at 1.91–1.95 Å
Mn ×4; neighbours 6 O at 1.93–2.18 Å
Mn ×4; neighbours 6 O at 1.87–1.94 Å, 1 Mn at 2.80 Å
Mn ×4; neighbours 6 O at 1.93–2.18 Å
O ×4; neighbours 3 Mn at 1.92–1.97 Å, 1 Li at 2.15 Å
O ×4; neighbours 3 Mn at 1.93–1.97 Å, 1 Li at 2.00 Å
O ×4; neighbours 3 Mn at 1.87–2.23 Å, 1 Li at 1.98 Å
O ×4; neighbours 3 Mn at 1.88–2.16 Å, 1 Li at 1.90 Å
O ×4; neighbours 4 Mn at 1.91–2.20 Å
O ×4; neighbours 4 Mn at 1.90–2.19 Å
O ×4; neighbours 3 Mn at 1.93 Å, 1 Li at 1.96 Å
O ×4; neighbours 3 Mn at 1.92–1.96 Å, 1 Li at 2.00 Å
O ×4; neighbours 3 Mn at 1.90–2.14 Å, 1 Li at 1.97 Å
O ×4; neighbours 3 Mn at 1.92–1.95 Å, 1 Li at 1.97 Å
O ×4; neighbours 3 Mn at 1.93 Å, 1 Li at 2.02 Å
O ×4; neighbours 3 Mn at 1.87–2.18 Å, 1 Li at 1.89 Å
O ×4; neighbours 3 Mn at 1.89–2.16 Å, 1 Li at 1.96 Å
O ×4; neighbours 3 Mn at 1.92–1.95 Å, 1 Li at 1.97 Å
O ×4; neighbours 3 Mn at 1.90–2.14 Å, 1 Li at 1.96 Å
O ×4; neighbours 3 Mn at 1.93 Å, 1 Li at 2.02 Å
O ×4; neighbours 3 Mn at 1.93–1.95 Å, 1 Li at 1.96 Å
O ×4; neighbours 3 Mn at 1.88–2.18 Å, 1 Li at 1.89 Å
O ×4; neighbours 3 Mn at 1.90–2.15 Å, 1 Li at 1.96 Å
O ×4; neighbours 3 Mn at 1.93–1.95 Å, 1 Li at 1.96 Å
Volume 701.3 Å³ per formula unit, formation energy -14084 kJ/mol